## Relaxed crystal structures (calculated, machine-learned potential, ±6 kJ/mol per atom)

### NiPt2Ga
Space group I4/mmm (No. 139), 8 atoms in the conventional cell
Cell: a = 3.937 Å, c = 6.993 Å
Ga ×2 at 0.0000 0.0000 0.5000; neighbours 8 Pt at 2.63 Å, 4 Ni at 2.78 Å
Ni ×2 at 0.0000 0.0000 0.0000; neighbours 8 Pt at 2.63 Å, 4 Ga at 2.78 Å
Pt ×4 at 0.0000 0.5000 0.2500; neighbours 4 Ni at 2.63 Å, 4 Ga at 2.63 Å, 4 Pt at 2.78 Å
Volume 54.2 Å³ per formula unit, formation energy −187 kJ/mol
Same arrangement of atoms: MgCrPt2, FeRh2Sb

### PuNiGa
Space group P-62m (No. 189), 9 atoms in the conventional cell
Cell: a = 6.781 Å, c = 3.960 Å
Pu ×3 at 0.4208 0.0000 0.0000; neighbours 5 Ni at 2.84–2.85 Å, 6 Ga at 3.04–3.17 Å, 6 Pu at 3.52–3.96 Å
Ga ×3 at 0.7617 0.0000 0.5000; neighbours 4 Ni at 2.56–2.64 Å, 2 Ga at 2.80 Å, 6 Pu at 3.04–3.17 Å
Ni ×2 at 0.3333 0.6667 0.5000; neighbours 3 Ga at 2.64 Å, 6 Pu at 2.84 Å
Ni ×1 at 0.0000 0.0000 0.0000; neighbours 6 Ga at 2.56 Å, 3 Pu at 2.85 Å
Volume 52.5 Å³ per formula unit, formation energy −162 kJ/mol
Same arrangement of atoms: UPdIn, LiYbGe, MnPdP, LiSmGe